# Relaxed crystal structures (calculated, machine-learned potential, ±1.2 kcal/mol per atom)

Al2O
Space group C2 (No. 5), 6 atoms in the conventional cell
Cell: a = 4.191 Å, b = 8.523 Å, c = 2.758 Å, β = 95.70 °
Al ×2 at 0.0000 0.5027 0.0000
Al ×2 at 0.5000 0.3534 0.5000
O ×2 at 0.0000 0.6441 0.5000
Volume 49.0 Å³ per formula unit, formation energy -101 kcal/mol

KSrNdWO6
Space group F-43m (No. 216), 40 atoms in the conventional cell
Cell: a = 8.397 Å
K ×4 at 0.5000 0.0000 0.5000
Sr ×4 at 0.0000 0.0000 0.5000
Nd ×4 at 0.2500 0.2500 0.7500
W ×4 at 0.2500 0.2500 0.2500
O ×24 at 0.0221 0.7500 0.7500
Volume 148.0 Å³ per formula unit, formation energy -660 kcal/mol
Same arrangement of atoms: KInZrWO6, BaCoPrNbO6, SrCoLaMnO6, NaDySnWO6

BaCaH2P2O8
Space group P2_1/c (No. 14), 56 atoms in the conventional cell
Cell: a = 9.797 Å, b = 7.918 Å, c = 9.490 Å, β = 115.72 °
Ba ×4 at 0.7250 0.6434 0.0527
Ca ×4 at 0.2247 0.6413 0.2887
P ×4 at 0.0009 0.7619 0.4248
P ×4 at 0.4275 0.5642 0.6647
H ×4 at 0.9916 0.4757 0.3745
H ×4 at 0.4486 0.6672 0.1548
O ×4 at 0.8507 0.3385 0.0570
O ×4 at 0.8601 0.6374 0.8258
O ×4 at 0.0053 0.7825 0.0831
O ×4 at 0.9859 0.5907 0.3279
O ×4 at 0.6781 0.9694 0.9797
O ×4 at 0.3596 0.6098 0.7765
O ×4 at 0.5780 0.4723 0.7575
O ×4 at 0.4724 0.7673 0.1024
Volume 165.8 Å³ per formula unit, formation energy -878 kcal/mol